Relaxed crystal structures (computed, from a machine-learned potential, ±0.05 eV per atom)

SrCa7Mn7CrO22
Space group P1 (No. 1), 38 atoms in the conventional cell
Cell: a = 7.489 Å, b = 7.522 Å, c = 7.584 Å, α = 90.18 °, β = 90.36 °, γ = 90.48 °
Sr ×1; neighbours 10 O at 2.42–3.07 Å
Ca ×1; neighbours 10 O at 2.30–3.10 Å
Ca ×1; neighbours 9 O at 2.30–3.09 Å
Ca ×1; neighbours 10 O at 2.35–3.13 Å
Ca ×1; neighbours 9 O at 2.21–3.00 Å
Ca ×1; neighbours 10 O at 2.37–3.01 Å
Ca ×1; neighbours 10 O at 2.28–3.14 Å
Ca ×1; neighbours 10 O at 2.29–3.03 Å
Mn ×1; neighbours 5 O at 1.89–1.97 Å
Mn ×1; neighbours 6 O at 1.88–2.00 Å
Mn ×1; neighbours 6 O at 1.91–1.94 Å
Mn ×1; neighbours 6 O at 1.92–2.35 Å
Mn ×1; neighbours 6 O at 1.86–1.99 Å
Mn ×1; neighbours 5 O at 1.88–1.92 Å
Mn ×1; neighbours 5 O at 1.88–1.93 Å
Cr ×1; neighbours 5 O at 1.72–1.98 Å
O ×1; neighbours 1 Cr at 1.72 Å, 1 Mn at 1.97 Å, 3 Ca at 2.29–3.13 Å
O ×1; neighbours 2 Mn at 1.91–1.94 Å, 3 Ca at 2.30–2.96 Å, 1 Sr at 2.51 Å
O ×1; neighbours 2 Mn at 1.92–2.00 Å, 4 Ca at 2.35–3.01 Å
O ×1; neighbours 2 Mn at 1.86–1.95 Å, 3 Ca at 2.37–3.00 Å, 1 Sr at 2.85 Å
O ×1; neighbours 2 Mn at 1.93–1.99 Å, 4 Ca at 2.40–3.03 Å
O ×1; neighbours 2 Mn at 1.88 Å, 4 Ca at 2.30–2.85 Å
O ×1; neighbours 1 Cr at 1.78 Å, 1 Mn at 2.13 Å, 3 Ca at 2.42–2.89 Å, 1 Sr at 2.72 Å
O ×1; neighbours 2 Mn at 1.90–1.95 Å, 3 Ca at 2.43–2.72 Å, 1 Sr at 3.07 Å
O ×1; neighbours 2 Mn at 1.90–1.97 Å, 2 Ca at 2.30–2.66 Å, 1 Sr at 2.63 Å
O ×1; neighbours 2 Mn at 1.88–1.91 Å, 3 Ca at 2.30–3.10 Å, 1 Sr at 2.64 Å
O ×1; neighbours 1 Cr at 1.75 Å, 2 Ca at 2.21–2.31 Å, 1 Mn at 2.35 Å
O ×1; neighbours 2 Mn at 1.89–1.91 Å, 3 Ca at 2.32–2.59 Å
O ×1; neighbours 2 Mn at 1.89–1.91 Å, 4 Ca at 2.37–3.14 Å
O ×1; neighbours 2 Mn at 1.93 Å, 4 Ca at 2.41–2.97 Å
O ×1; neighbours 1 Mn at 1.90 Å, 1 Cr at 1.98 Å, 2 Ca at 2.33–2.57 Å, 1 Sr at 2.71 Å
O ×1; neighbours 2 Mn at 1.93 Å, 3 Ca at 2.39–2.99 Å, 1 Sr at 2.63 Å
O ×1; neighbours 1 Mn at 1.88 Å, 1 Cr at 1.95 Å, 3 Ca at 2.37–2.71 Å
O ×1; neighbours 2 Mn at 1.89–1.93 Å, 3 Ca at 2.28–2.92 Å
O ×1; neighbours 2 Mn at 1.88–1.92 Å, 2 Ca at 2.39–2.96 Å, 1 Sr at 2.42 Å
O ×1; neighbours 2 Mn at 1.89–1.94 Å, 3 Ca at 2.45–3.01 Å, 1 Sr at 2.46 Å
O ×1; neighbours 2 Mn at 1.92 Å, 4 Ca at 2.40–3.09 Å
O ×1; neighbours 2 Mn at 1.89–1.91 Å, 3 Ca at 2.37–2.62 Å
Volume 427.1 Å³ per formula unit, formation energy -96.88 eV per formula unit

Ba3SrNb2O9
Space group P-3m1 (No. 164), 15 atoms in the conventional cell
Cell: a = 5.921 Å, c = 7.592 Å
Ba ×1; neighbours 12 O at 2.90–2.96 Å
Ba ×2; neighbours 12 O at 2.84–3.45 Å
Sr ×1; neighbours 6 O at 2.37 Å
Nb ×2; neighbours 6 O at 1.89–2.13 Å
O ×6; neighbours 1 Nb at 1.89 Å, 1 Sr at 2.37 Å, 4 Ba at 2.90–3.45 Å
O ×3; neighbours 2 Nb at 2.13 Å, 4 Ba at 2.84–2.96 Å
Volume 230.5 Å³ per formula unit, formation energy -48.24 eV per formula unit
Same arrangement of atoms: Ba3MgNb2O9, Ba3NiTa2O9, Ba3CaRu2O9, Ba3ZnTa2O9

Mg4Si3
Space group P-1 (No. 2), 14 atoms in the conventional cell
Cell: a = 6.913 Å, b = 6.921 Å, c = 7.003 Å, α = 89.54 °, β = 64.63 °, γ = 73.13 °
Mg ×2; neighbours 3 Si at 2.64–2.80 Å, 5 Mg at 2.92–3.23 Å
Mg ×2; neighbours 4 Si at 2.69–2.81 Å, 5 Mg at 2.99–3.29 Å
Mg ×2; neighbours 3 Si at 2.78–2.89 Å, 6 Mg at 3.11–3.35 Å
Mg ×2; neighbours 6 Si at 2.75–2.99 Å, 6 Mg at 2.92–3.33 Å
Si ×2; neighbours 3 Si at 2.43–2.47 Å, 3 Mg at 2.81–2.90 Å
Si ×2; neighbours 2 Si at 2.46 Å, 6 Mg at 2.64–2.99 Å
Si ×2; neighbours 1 Si at 2.43 Å, 7 Mg at 2.65–2.93 Å
Volume 143.5 Å³ per formula unit, formation energy 0.52 eV per formula unit

Li3MnV2O6
Space group C2/m (No. 12), 24 atoms in the conventional cell
Cell: a = 13.197 Å, b = 2.869 Å, c = 5.793 Å, β = 102.70 °
Li ×2; neighbours 6 O at 2.13–2.19 Å
Li ×4; neighbours 6 O at 2.07–2.30 Å
Mn ×2; neighbours 6 O at 1.96–2.18 Å
V ×4; neighbours 6 O at 1.97–2.08 Å, 2 V at 2.87 Å
O ×4; neighbours 2 V at 1.97 Å, 3 Li at 2.07 Å, 1 Mn at 2.18 Å
O ×4; neighbours 3 V at 1.99–2.06 Å, 3 Li at 2.11–2.19 Å
O ×4; neighbours 2 Mn at 1.96 Å, 1 V at 2.08 Å, 3 Li at 2.13–2.30 Å
Volume 107.0 Å³ per formula unit, formation energy -28.79 eV per formula unit